## Crystal structures (computed, from a machine-learned potential, ±0.05 eV per atom)

SmNiGa3
Space group I4mm (No. 107), 10 atoms in the conventional cell
Cell: a = 4.155 Å, c = 10.177 Å
Sm ×2 at 0.5000 0.5000 0.4962; neighbours 12 Ga at 3.07–3.29 Å, 5 Ni at 3.26–3.68 Å, 4 Sm at 4.16 Å
Ga ×4 at 0.0000 0.5000 0.2449; neighbours 2 Ni at 2.36 Å, 6 Ga at 2.67–2.94 Å, 4 Sm at 3.27–3.29 Å
Ga ×2 at 0.0000 0.0000 0.4099; neighbours 1 Ni at 2.29 Å, 4 Ga at 2.67 Å, 4 Sm at 3.07 Å
Ni ×2 at 0.5000 0.5000 0.1350; neighbours 5 Ga at 2.29–2.36 Å, 5 Sm at 3.26–3.68 Å
Volume 87.9 Å³ per formula unit, formation energy -3.44 eV per formula unit
Same arrangement of atoms: DyNiGa3, CePdGa3, TbNiGa3, NdAuGa3

Sm2Ni2Ga
Space group Immm (No. 71), 10 atoms in the conventional cell
Cell: a = 4.214 Å, b = 5.343 Å, c = 8.412 Å
Sm ×4 at 0.0000 0.0000 0.2989; neighbours 6 Ni at 2.88–2.99 Å, 4 Ga at 3.16–3.28 Å, 7 Sm at 3.38–4.21 Å
Ga ×2 at 0.0000 0.5000 0.5000; neighbours 4 Ni at 2.53 Å, 8 Sm at 3.16–3.28 Å
Ni ×4 at 0.0000 0.7376 0.0000; neighbours 2 Ga at 2.53 Å, 2 Ni at 2.54–2.80 Å, 6 Sm at 2.88–2.99 Å
Volume 94.7 Å³ per formula unit, formation energy -2.77 eV per formula unit

SmNiGa4
Space group Cmcm (No. 63), 24 atoms in the conventional cell
Cell: a = 4.092 Å, b = 15.434 Å, c = 6.466 Å
Sm ×4 at 0.5000 0.6158 0.2500; neighbours 13 Ga at 2.92–3.30 Å, 4 Ni at 3.22–3.63 Å, 4 Sm at 4.09–4.82 Å
Ga ×4 at 0.0000 0.5000 0.5000; neighbours 6 Ga at 2.84–2.91 Å, 4 Sm at 3.16 Å
Ga ×4 at 0.0000 0.9266 0.2500; neighbours 1 Ni at 2.31 Å, 8 Ga at 2.84–2.99 Å, 3 Sm at 2.92–3.30 Å
Ga ×8 at 0.5000 0.8124 0.4495; neighbours 3 Ni at 2.38–2.48 Å, 6 Ga at 2.58–2.99 Å, 3 Sm at 3.03–3.30 Å
Ni ×4 at 0.0000 0.7768 0.2500; neighbours 7 Ga at 2.31–2.48 Å, 4 Sm at 3.22–3.63 Å
Volume 102.1 Å³ per formula unit, formation energy -3.83 eV per formula unit

TaNi6Ga
Space group P4/mmm (No. 123), 8 atoms in the conventional cell
Cell: a = 3.615 Å, c = 7.143 Å
Ta ×1 at 0.5000 0.5000 0.5000; neighbours 12 Ni at 2.56 Å, 2 Ga at 3.57 Å, 4 Ta at 3.62 Å
Ga ×1 at 0.5000 0.5000 0.0000; neighbours 12 Ni at 2.53–2.56 Å, 2 Ta at 3.57 Å
Ni ×1 at 0.0000 0.0000 0.0000; neighbours 8 Ni at 2.53 Å, 4 Ga at 2.56 Å
Ni ×1 at 0.0000 0.0000 0.5000; neighbours 4 Ta at 2.56 Å, 8 Ni at 2.56 Å
Ni ×4 at 0.0000 0.5000 0.2469; neighbours 8 Ni at 2.53–2.56 Å, 2 Ga at 2.53 Å, 2 Ta at 2.56 Å
Volume 93.4 Å³ per formula unit, formation energy -3.11 eV per formula unit